Mixtures of solids and their lowest-energy products at 0 K (calculated)

2 CeS2 + Ir2S3 = Ce2S3 + 2 IrS2
Formation energies (kcal/mol): CeS2 -146.5; Ir2S3 -52.2; Ce2S3 -284.2; IrS2 -31.8.
ΔE = 1×(-284.2) + 2×(-31.8) − 2×(-146.5) − 1×(-52.2) ≈ -3 ± 6 kcal/mol

2 Tl2S + Th = 4 Tl + ThS2
Formation energies (kcal/mol): Tl2S -20; Th 0; Tl 0; ThS2 -159.
ΔE = 4×(0) + 1×(-159) − 2×(-20) − 1×(0) = -119 ± 14 kcal/mol

TmBr3 + PrBr3: no products of lower energy found

* * *

PtTe2 + Sm2Te3: no products of lower energy found
Cs2Te + In2Te3 = 2 CsInTe2   -34 ± 6 kcal/mol
TlI3 + TcI4: no products of lower energy found

* * *

AsI3 + InI3: no products of lower energy found

9 NdBr3 + 9 Pm = 5 Nd + Nd4Br9 + 9 PmBr2
Formation energies (kJ/mol): NdBr3 −841.7; Pm 0.0; Nd 0.0; Nd4Br9 −2592.8; PmBr2 −585.6.
ΔE = 5×(0.0) + 1×(−2592.8) + 9×(−585.6) − 9×(−841.7) − 9×(0.0) ≈ −288 ± 80 kJ/mol

PmCl3 + CoCl2: no products of lower energy found

PbS + Mn = Pb + MnS
Formation energies (kJ/mol): PbS −96; Mn 0; Pb 0; MnS −219.
ΔE = 1×(0) + 1×(−219) − 1×(−96) − 1×(0) = −123 ± 10 kJ/mol

2 CsF + Sr = 2 Cs + SrF2
Formation energies (kJ/mol): CsF −555.3; Sr 0.0; Cs 0.0; SrF2 −1231.9.
ΔE = 2×(0.0) + 1×(−1231.9) − 2×(−555.3) − 1×(0.0) ≈ −121 ± 10 kJ/mol

10 CeTe2 + 5 Cr2Te3 = Ce10Te19 + 2 Cr5Te8
Formation energies (kJ/mol): CeTe2 −448.6; Cr2Te3 −170.8; Ce10Te19 −4472.2; Cr5Te8 −439.9.
ΔE = 1×(−4472.2) + 2×(−439.9) − 10×(−448.6) − 5×(−170.8) ≈ −12 ± 120 kJ/mol

* * *

Sm2Te3 + BeTe: no products of lower energy found

LiBr + AgBr: no products of lower energy found

2 Fe2O3 + 3 Th ⟶ 4 Fe + 3 ThO2
Formation energies (kJ/mol): Fe2O3 -830; Th 0; Fe 0; ThO2 -1234.
ΔE = 4×(0) + 3×(-1234) − 2×(-830) − 3×(0) = -2042 ± 20 kJ/mol